Relaxed crystal structures (computed, ±0.03 eV per atom)

### Li9Co5Mn2O16
Space group P-1 (No. 2), 32 atoms in the conventional cell
Cell: a = 5.604 Å, b = 6.342 Å, c = 7.989 Å, α = 88.91 °, β = 89.73 °, γ = 63.79 °
Li ×2; neighbours 6 O at 2.04–2.17 Å
Li ×2; neighbours 6 O at 1.98–2.11 Å
Li ×1; neighbours 6 O at 1.97–2.10 Å
Li ×2; neighbours 6 O at 2.00–2.19 Å
Li ×1; neighbours 6 O at 2.07–2.09 Å
Li ×1; neighbours 6 O at 1.99–2.03 Å
Mn ×2; neighbours 6 O at 1.84–1.96 Å
Co ×2; neighbours 6 O at 1.90–1.93 Å
Co ×2; neighbours 6 O at 1.89–1.94 Å
Co ×1; neighbours 6 O at 1.91–1.92 Å
O ×2; neighbours 1 Mn at 1.91 Å, 2 Co at 1.92 Å, 3 Li at 2.09–2.16 Å
O ×2; neighbours 2 Co at 1.89–1.91 Å, 4 Li at 1.98–2.03 Å
O ×2; neighbours 2 Co at 1.91 Å, 1 Mn at 1.96 Å, 3 Li at 2.07–2.17 Å
O ×2; neighbours 1 Mn at 1.86 Å, 1 Co at 1.91 Å, 4 Li at 1.97–2.06 Å
O ×2; neighbours 1 Mn at 1.84 Å, 1 Co at 1.92 Å, 4 Li at 2.02–2.11 Å
O ×2; neighbours 2 Co at 1.90–1.93 Å, 1 Mn at 1.95 Å, 3 Li at 2.06–2.09 Å
O ×2; neighbours 3 Co at 1.90–1.94 Å, 3 Li at 2.09–2.19 Å
O ×2; neighbours 1 Mn at 1.92 Å, 2 Co at 1.92 Å, 3 Li at 2.08–2.10 Å
Volume 254.7 Å³ per formula unit, formation energy -61.07 eV per formula unit

### CoBiO4
Space group Imma (No. 74), 24 atoms in the conventional cell
Cell: a = 5.617 Å, b = 6.650 Å, c = 8.395 Å
Co ×4; neighbours 6 O at 1.90 Å
Bi ×4; neighbours 6 O at 2.11–2.17 Å
O ×8; neighbours 1 Co at 1.91 Å, 2 Bi at 2.17 Å
O ×8; neighbours 2 Co at 1.90 Å, 1 Bi at 2.11 Å
Volume 78.4 Å³ per formula unit, formation energy -5.43 eV per formula unit

### Li2MnSiO4
Space group C222_1 (No. 20), 32 atoms in the conventional cell
Cell: a = 7.308 Å, b = 7.694 Å, c = 6.235 Å
Li ×4; neighbours 4 O at 1.89–2.03 Å
Li ×4; neighbours 4 O at 1.99–2.03 Å
Mn ×4; neighbours 4 O at 2.01–2.06 Å
Si ×4; neighbours 4 O at 1.63 Å
O ×8; neighbours 1 Si at 1.63 Å, 2 Li at 1.89–2.03 Å, 1 Mn at 2.01 Å
O ×8; neighbours 1 Si at 1.63 Å, 2 Li at 1.99–2.03 Å, 1 Mn at 2.06 Å
Volume 87.6 Å³ per formula unit, formation energy -21.38 eV per formula unit

### ZnCu3Mn4O12
Space group Im-3 (No. 204), 40 atoms in the conventional cell
Cell: a = 7.141 Å
Mn ×8; neighbours 6 O at 1.89 Å
Zn ×2
Cu ×6; neighbours 4 O at 1.92 Å
O ×24; neighbours 2 Mn at 1.89 Å, 1 Cu at 1.92 Å
Volume 182.1 Å³ per formula unit, formation energy -29.42 eV per formula unit
Same arrangement of atoms: ZnCu3Ni4O12, ZnCo4Cu3O12, ZnCu3W4O12, MgCu3Sn4O12